## Relaxed crystal structures (computed, from a machine-learned potential, ±0.05 eV per atom)

### Rb6H26P6Te3O40
Space group P-1 (No. 2), 81 atoms in the conventional cell
Cell: a = 7.990 Å, b = 11.113 Å, c = 11.527 Å, α = 100.39 °, β = 109.35 °, γ = 97.17 °
Rb ×2; neighbours 10 O at 2.94–3.74 Å
Rb ×2; neighbours 10 O at 2.88–3.58 Å
Rb ×2; neighbours 12 O at 2.87–3.74 Å
Te ×1; neighbours 6 O at 1.91 Å
Te ×1; neighbours 6 O at 1.91 Å
Te ×1; neighbours 6 O at 1.91 Å
P ×2; neighbours 4 O at 1.48–1.60 Å
P ×2; neighbours 4 O at 1.48–1.61 Å
P ×2; neighbours 4 O at 1.48–1.61 Å
H ×2; neighbours 1 O at 0.99 Å
H ×2; neighbours 1 O at 1.00 Å
H ×2; neighbours 1 O at 0.99 Å
H ×2; neighbours 1 O at 1.00 Å
H ×2; neighbours 1 O at 0.98 Å
H ×2; neighbours 1 O at 0.98 Å
H ×2; neighbours 1 O at 0.98 Å
H ×2; neighbours 1 O at 0.99 Å
H ×2; neighbours 1 O at 0.99 Å
H ×2; neighbours 1 O at 0.98 Å
H ×2; neighbours 1 O at 0.97 Å
H ×2; neighbours 1 O at 0.97 Å
H ×2; neighbours 1 O at 0.98 Å
O ×2; neighbours 1 H at 0.99 Å, 1 Te at 1.91 Å, 2 Rb at 2.97–3.30 Å
O ×2; neighbours 1 H at 1.00 Å, 1 Te at 1.92 Å, 1 Rb at 2.96 Å
O ×2; neighbours 1 H at 0.99 Å, 1 Te at 1.91 Å, 2 Rb at 2.94–3.40 Å
O ×2; neighbours 1 H at 1.00 Å, 1 Te at 1.91 Å, 1 Rb at 2.98 Å
O ×2; neighbours 1 H at 0.98 Å, 1 Te at 1.91 Å, 2 Rb at 3.06–3.65 Å
O ×2; neighbours 1 H at 0.98 Å, 1 Te at 1.92 Å, 2 Rb at 2.96–3.10 Å
O ×2; neighbours 1 H at 0.98 Å, 1 Te at 1.92 Å, 2 Rb at 3.06–3.26 Å
O ×2; neighbours 1 H at 0.99 Å, 1 Te at 1.91 Å, 2 Rb at 3.15–3.64 Å
O ×2; neighbours 1 H at 0.99 Å, 1 Te at 1.92 Å, 2 Rb at 3.11–3.74 Å
O ×2; neighbours 1 P at 1.49 Å, 2 Rb at 2.88–3.54 Å
O ×2; neighbours 1 P at 1.48 Å, 2 Rb at 2.91–3.46 Å
O ×2; neighbours 2 P at 1.60 Å, 1 Rb at 3.33 Å
O ×2; neighbours 2 P at 1.60 Å
O ×2; neighbours 2 P at 1.60 Å, 1 Rb at 2.95 Å
O ×2; neighbours 1 P at 1.48 Å, 2 Rb at 3.02–3.06 Å
O ×2; neighbours 1 P at 1.48 Å, 2 Rb at 3.03–3.09 Å
O ×2; neighbours 1 P at 1.49 Å, 2 Rb at 2.87–2.95 Å
O ×2; neighbours 1 P at 1.48 Å, 2 Rb at 3.58–3.74 Å
O ×2; neighbours 2 H at 0.97 Å, 1 Rb at 3.01 Å
O ×2; neighbours 2 H at 0.97 Å, 1 Rb at 2.98 Å
Volume 930.9 Å³ per formula unit, formation energy -133.48 eV per formula unit

### Li2CaMg
Space group Imm2 (No. 44), 8 atoms in the conventional cell
Cell: a = 3.905 Å, b = 5.234 Å, c = 10.228 Å
Li ×2; neighbours 2 Li at 2.96 Å, 4 Mg at 3.30 Å, 4 Ca at 3.39–3.51 Å
Li ×2; neighbours 2 Li at 2.96 Å, 2 Mg at 3.11 Å, 4 Ca at 3.27 Å
Ca ×2; neighbours 8 Li at 3.27–3.51 Å, 4 Mg at 3.42–3.49 Å, 2 Ca at 3.91 Å
Mg ×2; neighbours 6 Li at 3.11–3.30 Å, 4 Ca at 3.42–3.49 Å
Volume 104.5 Å³ per formula unit, formation energy 0.03 eV per formula unit

### Li8NO3
Space group P4/mmm (No. 123), 12 atoms in the conventional cell
Cell: a = 4.678 Å, c = 4.560 Å
Li ×8; neighbours 3 O at 1.97–2.01 Å, 1 N at 2.04 Å
N ×1; neighbours 8 Li at 2.04 Å
O ×1; neighbours 8 Li at 1.97 Å
O ×2; neighbours 8 Li at 2.01 Å
Volume 99.8 Å³ per formula unit, formation energy -18.39 eV per formula unit
Same arrangement of atoms: Na8AsO3, K8PO3, Li8PO3, Na8NO3

### Sb2N5F11
Space group C2/c (No. 15), 144 atoms in the conventional cell
Cell: a = 10.477 Å, b = 12.535 Å, c = 16.487 Å, β = 103.90 °
Sb ×8 at 0.7649 0.4734 0.9069
Sb ×8 at 0.8834 0.7649 0.8793
N ×8 at 0.0171 0.1900 0.6613
N ×8 at 0.1001 0.1491 0.6436
N ×8 at 0.6859 0.6105 0.6061
N ×8 at 0.7748 0.5561 0.6589
N ×8 at 0.8593 0.5063 0.6907
F ×8 at 0.9093 0.4461 0.8628
F ×8 at 0.6732 0.5207 0.8013
F ×8 at 0.6265 0.5223 0.9495
F ×8 at 0.8662 0.4531 0.0150
F ×8 at 0.7077 0.3333 0.8929
F ×8 at 0.8316 0.6254 0.9230
F ×8 at 0.0093 0.6865 0.8430
F ×8 at 0.7658 0.7302 0.7778
F ×8 at 0.2428 0.3216 0.9157
F ×8 at 0.9938 0.7793 0.9853
F ×8 at 0.9250 0.8968 0.8411
Volume 262.7 Å³ per formula unit, formation energy -25.77 eV per formula unit

### KCuNd2S4
Space group Cmcm (No. 63), 32 atoms in the conventional cell
Cell: a = 4.034 Å, b = 13.683 Å, c = 13.850 Å
K ×4 at 0.0000 0.3914 0.7500
Nd ×8 at 0.5000 0.3659 0.4376
Cu ×4 at 0.0000 0.3384 0.2500
S ×4 at 0.0000 0.5000 0.0000
S ×8 at 0.5000 0.2638 0.6139
S ×4 at 0.5000 0.4318 0.2500
Volume 191.1 Å³ per formula unit, formation energy -15.28 eV per formula unit

### Cu2PrO4
Space group C2/c (No. 15), 28 atoms in the conventional cell
Cell: a = 7.991 Å, b = 9.681 Å, c = 5.728 Å, β = 133.43 °
Pr ×4 at 0.0000 0.3757 0.7500
Cu ×4 at 0.5000 0.5000 0.0000
Cu ×4 at 0.2500 0.7500 0.0000
O ×8 at 0.2191 0.5761 0.1007
O ×8 at 0.1513 0.8218 0.1857
Volume 80.5 Å³ per formula unit, formation energy -13.17 eV per formula unit

### Ho
Space group Fm-3m (No. 225), 4 atoms in the conventional cell
Cell: a = 4.934 Å
Ho ×4 at 0.0000 0.0000 0.0000
Volume 30.0 Å³ per formula unit, formation energy 0.03 eV per formula unit
Same arrangement of atoms: Al, Y, Cu, Re

### EuY2O4
Space group Fd-3m (No. 227), 56 atoms in the conventional cell, origin choice 2
Cell: a = 9.725 Å
Eu ×8 at 0.1250 0.1250 0.6250
Y ×16 at 0.2500 0.7500 0.5000
O ×32 at 0.2665 0.2665 0.7665
Volume 115.0 Å³ per formula unit, formation energy -25.99 eV per formula unit
Same arrangement of atoms: ZnGa2O4, ZnFe2S4, MgSc2Se4, ZnV2O4

### Na6CoS4O16
Space group P2_1/c (No. 14), 54 atoms in the conventional cell
Cell: a = 9.589 Å, b = 9.158 Å, c = 8.136 Å, β = 113.26 °
Na ×4 at 0.4372 0.6530 0.0836
Na ×4 at 0.3129 0.5130 0.4643
Na ×4 at 0.1161 0.1300 0.1876
Co ×2 at 0.0000 0.5000 0.0000
S ×4 at 0.1431 0.8019 0.2182
S ×4 at 0.6594 0.8488 0.3424
O ×4 at 0.0264 0.6844 0.1558
O ×4 at 0.1331 0.8923 0.0647
O ×4 at 0.6425 0.5867 0.9975
O ×4 at 0.2941 0.7356 0.3034
O ×4 at 0.1101 0.8941 0.3466
O ×4 at 0.5339 0.8933 0.1755
O ×4 at 0.1979 0.0992 0.6721
O ×4 at 0.3348 0.1888 0.1439
Volume 328.2 Å³ per formula unit, formation energy -53.29 eV per formula unit

### LiBiSi6O14
Space group Ibam (No. 72), 176 atoms in the conventional cell
Cell: a = 7.561 Å, b = 15.375 Å, c = 19.425 Å
Li ×4 at 0.0000 0.5000 0.7500
Li ×4 at 0.5000 0.5000 0.0000
Si ×8 at 0.1686 0.3674 0.0000
Si ×8 at 0.7468 0.8347 0.0000
Si ×16 at 0.2583 0.5742 0.3510
Si ×16 at 0.3564 0.6214 0.1483
Bi ×8 at 0.0000 0.7138 0.2500
O ×16 at 0.2435 0.4217 0.0648
O ×8 at 0.2457 0.2697 0.0000
O ×16 at 0.9143 0.6048 0.8119
O ×8 at 0.4567 0.1354 0.0000
O ×16 at 0.6488 0.3776 0.0638
O ×16 at 0.7441 0.3002 0.8167
O ×16 at 0.2876 0.4737 0.3300
O ×16 at 0.4348 0.3715 0.1688
Volume 282.3 Å³ per formula unit, formation energy -63.58 eV per formula unit

### Hf7Ni10
Space group Cmce (No. 64), 68 atoms in the conventional cell
Cell: a = 12.255 Å, b = 9.035 Å, c = 9.079 Å
Hf ×8 at 0.1930 0.5000 0.5000
Hf ×4 at 0.0000 0.0000 0.5000
Hf ×8 at 0.7500 0.7452 0.2500
Hf ×8 at 0.0000 0.6860 0.3137
Ni ×16 at 0.3562 0.4898 0.2916
Ni ×16 at 0.1448 0.2084 0.4929
Ni ×8 at 0.0000 0.8925 0.1056
Volume 251.3 Å³ per formula unit, formation energy -8.70 eV per formula unit